# Relaxed crystal structures (calculated, machine-learned potential, ±1.2 kcal/mol per atom)

SmYMn4Ge4
Space group P4/mmm (No. 123), 10 atoms in the conventional cell
Cell: a = 3.968 Å, c = 10.861 Å
Sm ×1 at 0.5000 0.5000 0.0000; neighbours 8 Ge at 3.08 Å, 8 Mn at 3.38 Å, 4 Sm at 3.97 Å
Y ×1 at 0.0000 0.0000 0.5000; neighbours 8 Ge at 3.07 Å, 8 Mn at 3.35 Å, 4 Y at 3.97 Å
Mn ×4 at 0.5000 0.0000 0.2515; neighbours 4 Ge at 2.45 Å, 4 Mn at 2.81 Å, 2 Y at 3.35 Å, 2 Sm at 3.38 Å
Ge ×2 at 0.0000 0.0000 0.1178; neighbours 4 Mn at 2.46 Å, 1 Ge at 2.56 Å, 4 Sm at 3.08 Å
Ge ×2 at 0.5000 0.5000 0.6158; neighbours 4 Mn at 2.45 Å, 1 Ge at 2.51 Å, 4 Y at 3.07 Å
Volume 171.0 Å³ per formula unit, formation energy -138 kcal/mol
Same arrangement of atoms: ThUMn4Si4, LaPrMn4Si4, LaYMn4Si4, YUCr4Si4

---

TmMn6Sn4Ge2
Space group P6/mmm (No. 191), 13 atoms in the conventional cell
Cell: a = 5.342 Å, c = 8.667 Å
Tm ×1 at 0.0000 0.0000 0.0000; neighbours 2 Sn at 2.90 Å, 6 Ge at 3.08 Å, 12 Mn at 3.35 Å
Mn ×6 at 0.5000 0.0000 0.2334; neighbours 2 Ge at 2.54 Å, 4 Mn at 2.67 Å, 4 Sn at 2.78–2.81 Å, 2 Tm at 3.35 Å
Sn ×2 at 0.3333 0.6667 0.5000; neighbours 6 Mn at 2.78 Å, 9 Sn at 3.08–3.40 Å
Sn ×2 at 0.0000 0.0000 0.3344; neighbours 6 Mn at 2.81 Å, 7 Sn at 2.87–3.40 Å, 1 Tm at 2.90 Å
Ge ×2 at 0.3333 0.6667 0.0000; neighbours 6 Mn at 2.54 Å, 3 Tm at 3.08 Å
Volume 214.2 Å³ per formula unit, formation energy -89 kcal/mol
Same arrangement of atoms: TbFe6Sn4Ge2, ErFe6Sn4Ge2, HoMn6Sn4Ge2, TmMn6Ga2Sn4

---

TaMn2Ge
Space group Fm-3m (No. 225), 16 atoms in the conventional cell
Cell: a = 5.938 Å
Ta ×4 at 0.5000 0.5000 0.5000; neighbours 8 Mn at 2.57 Å, 6 Ge at 2.97 Å, 12 Ta at 4.20 Å
Mn ×8 at 0.2500 0.2500 0.2500; neighbours 4 Ge at 2.57 Å, 4 Ta at 2.57 Å, 6 Mn at 2.97 Å
Ge ×4 at 0.0000 0.0000 0.0000; neighbours 8 Mn at 2.57 Å, 6 Ta at 2.97 Å
Volume 52.3 Å³ per formula unit, formation energy -20 kcal/mol
Same arrangement of atoms: ErRh2Pb, HoErIr2, TaFe2Ga

---

TaMnGe
Space group P-62m (No. 189), 9 atoms in the conventional cell
Cell: a = 6.513 Å, c = 3.569 Å
Ta ×3 at 0.4121 0.4121 0.5000; neighbours 5 Ge at 2.65–2.68 Å, 6 Mn at 2.84–2.94 Å, 6 Ta at 3.40–3.57 Å
Mn ×3 at 0.7508 0.7508 0.0000; neighbours 4 Ge at 2.41–2.49 Å, 4 Mn at 2.81–3.57 Å, 6 Ta at 2.84–2.94 Å
Ge ×2 at 0.6667 0.3333 0.0000; neighbours 3 Mn at 2.49 Å, 6 Ta at 2.65 Å
Ge ×1 at 0.0000 0.0000 0.5000; neighbours 6 Mn at 2.41 Å, 3 Ta at 2.68 Å
Volume 43.7 Å³ per formula unit, formation energy -27 kcal/mol
Same arrangement of atoms: TiMnAs

---

# Crystal structures of MgMnGe2O6 (±7 meV/atom)

A) C2/c, 112.4 Å³ per formula unit, relative energy 0 meV/atom; a = 9.679 Å, b = 9.123 Å, c = 5.172 Å, β = 100.2 °
   Mg: 6 O at 2.00–2.23 Å
   Mn: 6 O at 2.11–2.21 Å
   Ge: 4 O at 1.70–1.80 Å
   O: 1 to 2 Ge at 1.70–1.80 Å, 1 Mg at 2.00–2.23 Å, 0 to 2 Mn at 2.11–2.21 Å

B) P2_1/c, 116.7 Å³ per formula unit, relative energy 6 meV/atom; a = 9.795 Å, b = 9.131 Å, c = 5.390 Å, β = 104.5 °
   Mg: 6 O at 1.98–2.29 Å
   Mn: 6 O at 2.08–2.24 Å
   Ge: 4 O at 1.70–1.81 Å
   O: 1 to 2 Ge at 1.70–1.81 Å, 1 Mg at 1.98–2.29 Å, 0 to 2 Mn at 2.08–2.24 Å

---

# RMn2Ge2 in I4/mmm (No. 139): R = Ca, Sr and Ba (±0.05 eV/atom)

compound  a (Å)  c (Å)   volume per formula unit (Å³)  R–Ge distance (Å)  energy of formation (eV/atom)
CaMn2Ge2  4.122  10.921  92.8                          3.18               -0.414
SrMn2Ge2  4.270  11.050  100.8                         3.30               -0.428
BaMn2Ge2  4.437  11.136  109.6                         3.43               -0.417

---

# Crystal structures of Mn2GeO4 (±1.1 kcal/mol)

a) Pnma, 84.4 Å³ per formula unit, relative energy 0.0 kcal/mol; a = 10.672 Å, b = 6.271 Å, c = 5.042 Å
   Mn (0.500, 0.500, 0.500): 6 O at 2.17–2.25 Å
   Mn (0.779, 0.250, 0.490): 6 O at 2.13–2.33 Å
   Ge (0.097, 0.250, 0.565): 4 O at 1.73–1.78 Å
   O (0.446, 0.250, 0.781): 1 Ge at 1.78 Å, 3 Mn at 2.13–2.19 Å
   O (0.094, 0.250, 0.222): 1 Ge at 1.73 Å, 3 Mn at 2.17–2.25 Å
   O (0.335, 0.971, 0.226): 1 Ge at 1.76 Å, 3 Mn at 2.15–2.33 Å

b) Imma, 78.9 Å³ per formula unit, relative energy 0.8 kcal/mol; a = 6.007 Å, b = 12.055 Å, c = 8.712 Å
   Mn (0.500, 0.000, 0.000): 6 O at 2.15–2.21 Å
   Mn (0.000, 0.750, 0.531): 6 O at 2.14–2.19 Å
   Mn (0.250, 0.128, 0.750): 6 O at 2.13–2.22 Å
   Ge (0.500, 0.119, 0.384): 4 O at 1.75–1.81 Å
   O (0.258, 0.877, 0.504): 1 Ge at 1.75 Å, 3 Mn at 2.15–2.22 Å
   O (0.000, 0.992, 0.754): 1 Ge at 1.75 Å, 3 Mn at 2.21 Å
   O (0.000, 0.750, 0.285): 5 Mn at 2.13–2.14 Å
   O (0.500, 0.750, 0.720): 2 Ge at 1.81 Å, 1 Mn at 2.17 Å

c) Pbam, 71.1 Å³ per formula unit, relative energy 4.9 kcal/mol; a = 5.240 Å, b = 9.239 Å, c = 2.937 Å
   Mn (0.437, 0.323, 0.500): 6 O at 2.14–2.31 Å
   Ge (0.500, 0.000, 0.000): 6 O at 1.86–1.94 Å
   O (0.131, 0.313, 0.000): 1 Ge at 1.86 Å, 4 Mn at 2.18 Å
   O (0.270, 0.044, 0.500): 2 Ge at 1.94 Å, 2 Mn at 2.14–2.31 Å